Crystal structures (calculated, ±3 kJ/mol per atom)

K3I2Br
Space group P-3m1 (No. 164), 6 atoms in the conventional cell
Cell: a = 4.827 Å, c = 11.865 Å
K ×1 at 0.0000 0.0000 0.0000; neighbours 6 I at 3.47 Å
K ×2 at 0.3333 0.6667 0.6511; neighbours 3 Br at 3.31 Å, 3 I at 3.47 Å
I ×2 at 0.3333 0.6667 0.1745; neighbours 6 K at 3.47 Å
Br ×1 at 0.0000 0.0000 0.5000; neighbours 6 K at 3.31 Å
Volume 239.4 Å³ per formula unit, formation energy -1041 kJ/mol

Li2IBr
Space group P3m1 (No. 156), 4 atoms in the conventional cell
Cell: a = 4.304 Å, c = 6.954 Å
Li ×1 at 0.6667 0.3333 0.4781; neighbours 1 Br at 2.49 Å, 3 I at 2.69 Å
Li ×1 at 0.0000 0.0000 0.0249; neighbours 3 Br at 2.57 Å, 1 I at 2.77 Å
I ×1 at 0.0000 0.0000 0.6265; neighbours 4 Li at 2.69–2.77 Å
Br ×1 at 0.6667 0.3333 0.1204; neighbours 4 Li at 2.49–2.57 Å
Volume 111.5 Å³ per formula unit, formation energy -611 kJ/mol

Sr4N2IBr
Space group R-3m (No. 166), 24 atoms in the conventional cell
Cell: a = 3.954 Å, c = 44.701 Å
Sr ×6 at 0.3333 0.6667 0.0511; neighbours 3 N at 2.64 Å, 3 Br at 3.23 Å
Sr ×6 at 0.6667 0.3333 0.2233; neighbours 3 N at 2.64 Å, 3 I at 3.41 Å
I ×3 at 0.3333 0.6667 0.1667; neighbours 6 Sr at 3.41 Å
Br ×3 at 0.0000 0.0000 0.0000; neighbours 6 Sr at 3.23 Å
N ×6 at 0.6667 0.3333 0.0805; neighbours 6 Sr at 2.64 Å
Volume 201.8 Å³ per formula unit, formation energy -1073 kJ/mol

Nb12I21Br
Space group P2_1 (No. 4), 68 atoms in the conventional cell
Cell: a = 13.373 Å, b = 11.155 Å, c = 15.501 Å, β = 90.03 °
Nb ×2 at 0.2847 0.8832 0.3869; neighbours 1 Br at 2.70 Å, 3 Nb at 2.75–2.79 Å, 4 I at 2.82–2.87 Å
Nb ×2 at 0.2176 0.3944 0.8953; neighbours 3 Nb at 2.73–2.80 Å, 5 I at 2.82–2.87 Å
Nb ×2 at 0.3851 0.9107 0.5437; neighbours 3 Nb at 2.75–2.79 Å, 5 I at 2.82–2.92 Å
Nb ×2 at 0.1155 0.4234 0.0513; neighbours 3 Nb at 2.77–2.80 Å, 5 I at 2.81–2.92 Å
Nb ×2 at 0.1816 0.8731 0.5402; neighbours 4 Nb at 2.75–2.77 Å, 5 I at 2.87–3.02 Å
Nb ×2 at 0.3199 0.3857 0.0478; neighbours 4 Nb at 2.73–2.77 Å, 5 I at 2.87–3.00 Å
Nb ×2 at 0.2177 0.0994 0.6048; neighbours 3 Nb at 2.73–2.80 Å, 5 I at 2.82–2.87 Å
Nb ×2 at 0.2846 0.6115 0.1129; neighbours 1 Br at 2.70 Å, 3 Nb at 2.75–2.79 Å, 4 I at 2.82–2.87 Å
Nb ×2 at 0.1154 0.0708 0.4489; neighbours 3 Nb at 2.77–2.80 Å, 5 I at 2.81–2.92 Å
Nb ×2 at 0.3850 0.5838 0.9561; neighbours 3 Nb at 2.75–2.79 Å, 5 I at 2.82–2.92 Å
Nb ×2 at 0.3198 0.1089 0.4523; neighbours 4 Nb at 2.73–2.77 Å, 5 I at 2.87–3.00 Å
Nb ×2 at 0.1814 0.6210 0.9597; neighbours 4 Nb at 2.75–2.77 Å, 5 I at 2.87–3.02 Å
I ×2 at 0.9314 0.1691 0.3766; neighbours 2 Nb at 2.92–3.02 Å
I ×2 at 0.5651 0.6801 0.8759; neighbours 2 Nb at 2.92–3.00 Å
I ×2 at 0.0737 0.8364 0.3798; neighbours 3 Nb at 2.87–2.90 Å
I ×2 at 0.4281 0.3496 0.8872; neighbours 3 Nb at 2.86–2.91 Å
I ×2 at 0.0189 0.0147 0.6057; neighbours 3 Nb at 2.82–2.87 Å
I ×2 at 0.4838 0.5266 0.1120; neighbours 3 Nb at 2.83–2.87 Å
I ×2 at 0.4281 0.1448 0.6130; neighbours 3 Nb at 2.86–2.91 Å
I ×2 at 0.0737 0.6578 0.1200; neighbours 3 Nb at 2.87–2.90 Å
I ×2 at 0.2809 0.8999 0.7060; neighbours 3 Nb at 2.85–2.91 Å
I ×2 at 0.2201 0.4101 0.2136; neighbours 3 Nb at 2.87–2.91 Å
I ×2 at 0.1834 0.2995 0.4976; neighbours 3 Nb at 2.81–2.89 Å
I ×2 at 0.3157 0.8123 0.0054; neighbours 3 Nb at 2.82–2.88 Å
I ×2 at 0.4837 0.9683 0.3879; neighbours 3 Nb at 2.83–2.87 Å
I ×2 at 0.0188 0.4789 0.8944; neighbours 3 Nb at 2.82–2.87 Å
I ×2 at 0.3160 0.6822 0.4941; neighbours 3 Nb at 2.82–2.88 Å
I ×2 at 0.1838 0.1946 0.0030; neighbours 3 Nb at 2.81–2.89 Å
I ×2 at 0.2197 0.0849 0.2865; neighbours 3 Nb at 2.87–2.91 Å
I ×2 at 0.2804 0.5938 0.7938; neighbours 3 Nb at 2.85–2.91 Å
I ×2 at 0.5657 0.8148 0.6236; neighbours 2 Nb at 2.92–3.00 Å
I ×2 at 0.9319 0.3247 0.1238; neighbours 2 Nb at 2.92–3.02 Å
I ×2 at 0.1678 0.2465 0.7503; neighbours 2 Nb at 2.87 Å
Br ×2 at 0.3365 0.7477 0.2497; neighbours 2 Nb at 2.70 Å
Volume 1156.2 Å³ per formula unit, formation energy -1863 kJ/mol

Nb12I21Br
Space group Pcc2 (No. 27), 68 atoms in the conventional cell
Cell: a = 11.152 Å, b = 15.495 Å, c = 13.382 Å
Nb ×4 at 0.8317 0.2919 0.3664; neighbours 3 Nb at 2.76–2.79 Å, 5 I at 2.82–2.92 Å
Nb ×4 at 0.8605 0.1354 0.4671; neighbours 1 Br at 2.70 Å, 3 Nb at 2.74–2.79 Å, 4 I at 2.82–2.87 Å
Nb ×4 at 0.8697 0.7118 0.0702; neighbours 4 Nb at 2.74–2.77 Å, 5 I at 2.88–3.01 Å
Nb ×4 at 0.3283 0.1967 0.1356; neighbours 3 Nb at 2.76–2.80 Å, 5 I at 2.81–2.91 Å
Nb ×4 at 0.3560 0.6467 0.5346; neighbours 3 Nb at 2.74–2.80 Å, 5 I at 2.82–2.88 Å
Nb ×4 at 0.3660 0.7996 0.4319; neighbours 4 Nb at 2.74–2.76 Å, 5 I at 2.87–3.02 Å
I ×4 at 0.7744 0.1356 0.2686; neighbours 3 Nb at 2.82–2.87 Å
I ×4 at 0.8446 0.4543 0.4710; neighbours 3 Nb at 2.86–2.91 Å
I ×4 at 0.9059 0.1275 0.6781; neighbours 3 Nb at 2.87–2.91 Å
I ×4 at 0.9269 0.3696 0.1842; neighbours 2 Nb at 2.92–3.01 Å
I ×4 at 0.9392 0.2431 0.9350; neighbours 3 Nb at 2.82–2.88 Å
I ×4 at 0.2720 0.6473 0.7336; neighbours 3 Nb at 2.82–2.88 Å
I ×4 at 0.3400 0.0345 0.0312; neighbours 3 Nb at 2.86–2.91 Å
I ×4 at 0.4028 0.6390 0.3244; neighbours 3 Nb at 2.86–2.90 Å
I ×4 at 0.4278 0.1226 0.3173; neighbours 2 Nb at 2.91–3.02 Å
I ×4 at 0.4432 0.2461 0.5673; neighbours 3 Nb at 2.81–2.88 Å
I ×2 at 0.5000 0.5000 0.0887; neighbours 2 Nb at 2.88 Å
Br ×2 at 0.0000 0.0000 0.4166; neighbours 2 Nb at 2.70 Å
Volume 1156.2 Å³ per formula unit, formation energy -1863 kJ/mol

PbIBr
Space group Pnma (No. 62), 12 atoms in the conventional cell
Cell: a = 8.616 Å, b = 4.401 Å, c = 10.409 Å
Pb ×4 at 0.6577 0.2500 0.3423; neighbours 4 Br at 2.93–3.40 Å, 4 I at 3.16–3.66 Å
I ×4 at 0.4972 0.7500 0.1694; neighbours 4 Pb at 3.16–3.66 Å
Br ×4 at 0.8422 0.2500 0.0536; neighbours 4 Pb at 2.93–3.40 Å
Volume 98.7 Å³ per formula unit, formation energy -221 kJ/mol

Rb2PdI2Br4
Space group I4/mmm (No. 139), 18 atoms in the conventional cell
Cell: a = 8.229 Å, c = 8.831 Å
Rb ×4 at 0.5000 0.0000 0.2500; neighbours 8 Br at 3.68 Å, 4 I at 4.19 Å
Pd ×2 at 0.0000 0.0000 0.0000; neighbours 4 Br at 2.43 Å, 2 I at 3.02 Å
I ×4 at 0.0000 0.0000 0.3422; neighbours 1 I at 2.79 Å, 1 Pd at 3.02 Å, 4 Rb at 4.19 Å
Br ×8 at 0.7087 0.2913 0.5000; neighbours 1 Pd at 2.43 Å, 4 Rb at 3.68 Å
Volume 299.0 Å³ per formula unit, formation energy -904 kJ/mol

Rb3I2Br
Space group Immm (No. 71), 12 atoms in the conventional cell
Cell: a = 5.018 Å, b = 7.141 Å, c = 15.121 Å
Rb ×4 at 0.0000 0.5000 0.8444; neighbours 2 Br at 3.44 Å, 4 I at 3.58–3.64 Å
Rb ×2 at 0.5000 0.0000 0.0000; neighbours 2 Br at 3.57 Å, 4 I at 3.59 Å
I ×4 at 0.5000 0.5000 0.6700; neighbours 6 Rb at 3.58–3.64 Å
Br ×2 at 0.5000 0.5000 0.0000; neighbours 6 Rb at 3.44–3.57 Å
Volume 270.9 Å³ per formula unit, formation energy -1051 kJ/mol